## Crystal structures (computed, machine-learned potential, ±0.03 eV per atom)

### Mg4Nb2O9
Space group P-3c1 (No. 165), 30 atoms in the conventional cell
Cell: a = 5.140 Å, c = 13.956 Å
Mg ×4 at 0.6667 0.3333 0.5166
Mg ×4 at 0.6667 0.3333 0.3078
Nb ×4 at 0.0000 0.0000 0.3578
O ×12 at 0.3463 0.0290 0.9154
O ×6 at 0.2889 0.0000 0.2500
Volume 159.7 Å³ per formula unit, formation energy -45.77 eV per formula unit
Same arrangement of atoms: Mn4Nb2O9, Ca4Ta2O9, Mn4Ta2O9, Zn4Nb2O9

### Mg3Nb6O11
Space group P-3m1 (No. 164), 20 atoms in the conventional cell
Cell: a = 6.019 Å, c = 7.434 Å
Mg ×1 at 0.0000 0.0000 0.0000
Mg ×2 at 0.3333 0.6667 0.0764
Nb ×6 at 0.1546 0.8454 0.6531
O ×3 at 0.5000 0.5000 0.5000
O ×6 at 0.1560 0.8440 0.1735
O ×2 at 0.3333 0.6667 0.8121
Volume 233.3 Å³ per formula unit, formation energy -54.10 eV per formula unit

### MgNb2O6
Space group Pbcn (No. 60), 36 atoms in the conventional cell
Cell: a = 14.137 Å, b = 5.685 Å, c = 5.014 Å
Mg ×4 at 0.5000 0.3333 0.2500
Nb ×8 at 0.8400 0.3175 0.2517
O ×8 at 0.2561 0.8776 0.9170
O ×8 at 0.0796 0.8841 0.5912
O ×8 at 0.4047 0.1062 0.0703
Volume 100.7 Å³ per formula unit, formation energy -26.86 eV per formula unit

### MgNb2O5
Space group Amm2 (No. 38), 16 atoms in the conventional cell
Cell: a = 4.082 Å, b = 3.875 Å, c = 13.457 Å
Mg ×2 at 0.5000 0.5000 0.8005
Nb ×2 at 0.0000 0.0000 0.8611
Nb ×2 at 0.0000 0.5000 0.6421
O ×2 at 0.5000 0.0000 0.8515
O ×2 at 0.5000 0.5000 0.6543
O ×2 at 0.0000 0.5000 0.5020
O ×2 at 0.0000 0.0000 0.6901
O ×2 at 0.0000 0.5000 0.8147
Volume 106.4 Å³ per formula unit, formation energy -20.50 eV per formula unit